Relaxed crystal structure (computed, ±0.03 eV per atom)

SrMg14CoO16
Space group Pmmm (No. 47), 32 atoms in the conventional cell
Cell: a = 4.325 Å, b = 8.506 Å, c = 8.537 Å
Sr ×1 at 0.5000 0.5000 0.0000; neighbours 6 O at 2.16–2.32 Å
Mg ×1 at 0.5000 0.0000 0.5000; neighbours 6 O at 2.06–2.16 Å
Mg ×1 at 0.5000 0.5000 0.5000; neighbours 6 O at 1.95–2.16 Å
Mg ×2 at 0.0000 0.7598 0.0000; neighbours 6 O at 2.04–2.21 Å
Mg ×2 at 0.0000 0.7516 0.5000; neighbours 6 O at 2.11–2.16 Å
Mg ×2 at 0.0000 0.0000 0.7492; neighbours 6 O at 2.12–2.16 Å
Mg ×2 at 0.0000 0.5000 0.7402; neighbours 6 O at 2.05–2.22 Å
Mg ×4 at 0.5000 0.7559 0.7435; neighbours 6 O at 2.08–2.19 Å
Co ×1 at 0.5000 0.0000 0.0000; neighbours 6 O at 1.95–2.21 Å
O ×2 at 0.5000 0.0000 0.7415; neighbours 5 Mg at 2.06–2.16 Å, 1 Co at 2.21 Å
O ×2 at 0.5000 0.5000 0.7285; neighbours 5 Mg at 1.95–2.18 Å, 1 Sr at 2.32 Å
O ×4 at 0.0000 0.7503 0.7503; neighbours 6 Mg at 2.12–2.16 Å
O ×1 at 0.0000 0.0000 0.0000; neighbours 4 Mg at 2.04–2.14 Å, 2 Co at 2.16 Å
O ×1 at 0.0000 0.5000 0.0000; neighbours 2 Sr at 2.16 Å, 4 Mg at 2.21 Å
O ×1 at 0.0000 0.0000 0.5000; neighbours 6 Mg at 2.11–2.16 Å
O ×1 at 0.0000 0.5000 0.5000; neighbours 6 Mg at 2.05–2.16 Å
O ×2 at 0.5000 0.7704 0.0000; neighbours 1 Co at 1.95 Å, 4 Mg at 2.16–2.19 Å, 1 Sr at 2.30 Å
O ×2 at 0.5000 0.7537 0.5000; neighbours 6 Mg at 2.08–2.16 Å
Volume 314.1 Å³ per formula unit, formation energy -93.06 eV per formula unit


Relaxed crystal structures

Sr2MgCoO4
Space group P1 (No. 1), 8 atoms in the conventional cell
Cell: a = 3.783 Å, b = 5.231 Å, c = 7.145 Å, α = 74.96 °, β = 76.66 °, γ = 82.94 °
Sr ×1 at 0.2443 0.1435 0.3196; neighbours 5 O at 2.41–2.71 Å
Sr ×1 at 0.6269 0.7391 0.7368; neighbours 6 O at 2.39–2.92 Å
Mg ×1 at 0.8772 0.7764 0.1240; neighbours 4 O at 1.92–2.08 Å
Co ×1 at 0.1492 0.2108 0.8721; neighbours 3 O at 1.78–1.95 Å
O ×1 at 0.1019 0.0696 0.6779; neighbours 1 Co at 1.78 Å, 3 Sr at 2.43–2.54 Å
O ×1 at 0.7655 0.8457 0.3825; neighbours 1 Mg at 1.92 Å, 3 Sr at 2.39–2.42 Å
O ×1 at 0.0053 0.4700 0.0059; neighbours 1 Co at 1.82 Å, 1 Mg at 1.96 Å, 3 Sr at 2.66–2.92 Å
O ×1 at 0.3938 0.9206 0.0385; neighbours 1 Co at 1.95 Å, 2 Mg at 2.06–2.08 Å, 2 Sr at 2.50 Å
Volume 132.6 Å³ per formula unit, formation energy -19.10 eV per formula unit

SrMg14CoO16
Space group P4/mmm (No. 123), 32 atoms in the conventional cell
Cell: a = 8.520 Å, c = 4.322 Å
Sr ×1 at 0.0000 0.0000 0.0000; neighbours 6 O at 2.16–2.31 Å
Mg ×2 at 0.5000 0.0000 0.0000; neighbours 6 O at 1.95–2.16 Å
Mg ×4 at 0.5000 0.7485 0.5000; neighbours 6 O at 2.12–2.16 Å
Mg ×4 at 0.0000 0.7402 0.5000; neighbours 6 O at 2.05–2.21 Å
Mg ×4 at 0.7444 0.7444 0.0000; neighbours 6 O at 2.08–2.18 Å
Co ×1 at 0.5000 0.5000 0.0000; neighbours 6 O at 2.11–2.16 Å
O ×4 at 0.7482 0.5000 0.0000; neighbours 5 Mg at 2.08–2.16 Å, 1 Co at 2.11 Å
O ×4 at 0.7285 0.0000 0.0000; neighbours 5 Mg at 1.95–2.18 Å, 1 Sr at 2.31 Å
O ×4 at 0.7495 0.7495 0.5000; neighbours 6 Mg at 2.13–2.16 Å
O ×1 at 0.5000 0.5000 0.5000; neighbours 4 Mg at 2.12 Å, 2 Co at 2.16 Å
O ×2 at 0.5000 0.0000 0.5000; neighbours 6 Mg at 2.05–2.16 Å
O ×1 at 0.0000 0.0000 0.5000; neighbours 2 Sr at 2.16 Å, 4 Mg at 2.21 Å
Volume 313.8 Å³ per formula unit, formation energy -93.04 eV per formula unit
Same arrangement of atoms: Mg14NiTiO16, Mg14FeBiO16, Mg14YHfO16, CaMg14YO16

Sr2MgCoO4
Space group P-4m2 (No. 115), 8 atoms in the conventional cell
Cell: a = 3.990 Å, c = 6.795 Å
Sr ×2 at 0.5000 0.5000 0.7561; neighbours 8 O at 2.58–2.66 Å
Mg ×1 at 0.0000 0.0000 0.0000; neighbours 4 O at 1.99 Å
Co ×1 at 0.0000 0.0000 0.5000; neighbours 4 O at 1.99 Å
O ×2 at 0.0000 0.5000 0.0035; neighbours 2 Mg at 1.99 Å, 4 Sr at 2.58–2.61 Å
O ×2 at 0.5000 0.0000 0.4977; neighbours 2 Co at 1.99 Å, 4 Sr at 2.64–2.66 Å
Volume 108.2 Å³ per formula unit, formation energy -19.66 eV per formula unit